## Crystal structures (computed, ±0.05 eV per atom)

SrMg2FeH8
Space group P-3m1 (No. 164), 12 atoms in the conventional cell
Cell: a = 4.451 Å, c = 6.504 Å
Sr ×1 at 0.0000 0.0000 0.5000; neighbours 12 H at 2.63 Å
Mg ×2 at 0.6667 0.3333 0.8776; neighbours 10 H at 1.89–2.23 Å
Fe ×1 at 0.0000 0.0000 0.0000; neighbours 6 H at 1.56 Å
H ×6 at 0.3244 0.1622 0.1444; neighbours 1 Fe at 1.56 Å, 3 Mg at 2.18–2.23 Å, 1 Sr at 2.63 Å
H ×2 at 0.6667 0.3333 0.5867; neighbours 1 Mg at 1.89 Å, 3 Sr at 2.63 Å
Volume 111.6 Å³ per formula unit, formation energy -4.91 eV per formula unit

---

Li2VP2O8
Space group P-1 (No. 2), 13 atoms in the conventional cell
Cell: a = 4.751 Å, b = 4.782 Å, c = 7.158 Å, α = 88.64 °, β = 88.76 °, γ = 60.60 °
Li ×2 at 0.6761 0.6777 0.6891; neighbours 4 O at 1.80–2.16 Å
V ×1 at 0.0000 0.0000 0.0000; neighbours 6 O at 1.87–1.96 Å
P ×2 at 0.6647 0.6586 0.2325; neighbours 4 O at 1.47–1.58 Å
O ×2 at 0.6648 0.6733 0.4374; neighbours 1 P at 1.47 Å, 1 Li at 1.80 Å
O ×2 at 0.7009 0.9464 0.1475; neighbours 1 P at 1.58 Å, 1 V at 1.87 Å, 1 Li at 2.16 Å
O ×2 at 0.3497 0.6857 0.1577; neighbours 1 P at 1.54 Å, 1 V at 1.96 Å, 1 Li at 2.09 Å
O ×2 at 0.9553 0.3428 0.1608; neighbours 1 P at 1.55 Å, 1 V at 1.95 Å, 1 Li at 2.03 Å
Volume 141.6 Å³ per formula unit, formation energy -32.71 eV per formula unit


## Crystal structure (±3 kJ/mol per atom)

AgNiF3
Space group Cmcm (No. 63), 20 atoms in the conventional cell
Cell: a = 3.015 Å, b = 10.545 Å, c = 7.500 Å
Ni ×4 at 0.5000 0.0000 0.0000; neighbours 6 F at 1.97–2.02 Å
Ag ×4 at 0.5000 0.2545 0.2500; neighbours 8 F at 2.48–2.57 Å
F ×8 at 0.5000 0.3773 0.9537; neighbours 2 Ni at 2.02 Å, 3 Ag at 2.56 Å
F ×4 at 0.0000 0.4414 0.2500; neighbours 2 Ni at 1.97 Å, 2 Ag at 2.48 Å
Volume 59.6 Å³ per formula unit, formation energy -873 kJ/mol